Relaxed crystal structure (calculated, ±3 kJ/mol per atom)

Ba5Cr3ClO12
Space group P6_3/m (No. 176), 42 atoms in the conventional cell
Cell: a = 10.447 Å, c = 7.729 Å
Ba ×4 at 0.6667 0.3333 0.4993; neighbours 9 O at 2.72–2.97 Å
Ba ×6 at 0.9898 0.7444 0.2500; neighbours 6 O at 2.59–2.87 Å, 2 Cl at 3.25 Å
Cr ×6 at 0.3719 0.9660 0.2500; neighbours 4 O at 1.70 Å
Cl ×2 at 0.0000 0.0000 0.5000; neighbours 6 Ba at 3.25 Å
O ×6 at 0.6814 0.5266 0.2500; neighbours 1 Cr at 1.71 Å, 3 Ba at 2.74–2.87 Å
O ×6 at 0.4684 0.8738 0.2500; neighbours 1 Cr at 1.71 Å, 3 Ba at 2.59–2.72 Å
O ×12 at 0.2625 0.9040 0.4282; neighbours 1 Cr at 1.70 Å, 3 Ba at 2.68–2.97 Å
Volume 365.2 Å³ per formula unit, formation energy -5510 kJ/mol
Same arrangement of atoms: Ba5V3ClO12, Sr5P3ClO12, Ba5Mn3ClO12, Eu5P3ClO12